Relaxed crystal structure (computed, ±1.2 kcal/mol per atom)

CsSn3
Space group P6_3/mmc (No. 194), 8 atoms in the conventional cell
Cell: a = 7.892 Å, c = 5.425 Å
Cs ×2 at 0.3333 0.6667 0.7500; neighbours 12 Sn at 3.92–3.98 Å, 8 Cs at 5.30–5.42 Å
Sn ×6 at 0.1266 0.2532 0.2500; neighbours 6 Sn at 3.00–3.22 Å, 4 Cs at 3.92–3.98 Å
Volume 146.3 Å³ per formula unit, formation energy -17 kcal/mol
Same arrangement of atoms: NdTc3

---

Cs2TSn3Se8 in P2_12_12_1 (No. 19): T = Zn, Cd and Hg (±0.03 eV/atom)

Cs2ZnSn3Se8: a 7.789 Å; b 12.473 Å; c 18.264 Å; T–Se distance 2.46 Å; formation energy from the elements -0.821 eV/atom. Cs2CdSn3Se8: a 7.902 Å; b 12.575 Å; c 18.384 Å; T–Se distance 2.62 Å; formation energy from the elements -0.797 eV/atom. Cs2HgSn3Se8: a 7.894 Å; b 12.524 Å; c 18.389 Å; T–Se distance 2.63 Å; formation energy from the elements -0.732 eV/atom.

---

Cs2SnZ6 in Fm-3m (No. 225): Z = Cl, Br and I (±0.7 kcal/mol per atom)

compound	a (Å)	volume per formula unit (Å³)	Z–Sn distance (Å)	formation energy (kcal/mol)
Cs2SnCl6	10.228	267.5	2.43	-378
Cs2SnBr6	10.698	306.1	2.60	-303
Cs2SnI6	11.518	382.0	2.84	-224